Relaxed crystal structure (calculated, machine-learned potential, ±0.03 eV/atom)

### KPrSn4O12
Space group Pm (No. 6), 18 atoms in the conventional cell
Cell: a = 5.647 Å, b = 7.864 Å, c = 5.649 Å, β = 90.90 °
K ×1 at 0.9968 0.5000 0.0098; neighbours 12 O at 2.58–3.36 Å
Pr ×1 at 0.5099 0.0000 0.4945; neighbours 11 O at 2.27–3.28 Å
Sn ×2 at 0.0093 0.2485 0.4875; neighbours 6 O at 1.98–2.11 Å
Sn ×2 at 0.4842 0.7467 0.0083; neighbours 6 O at 1.94–2.13 Å
O ×2 at 0.2969 0.2051 0.7047; neighbours 2 Sn at 2.04 Å, 1 Pr at 2.35 Å, 1 K at 3.36 Å
O ×2 at 0.7090 0.2119 0.2860; neighbours 2 Sn at 2.03–2.05 Å, 1 Pr at 2.34 Å, 1 K at 3.21 Å
O ×2 at 0.7773 0.2648 0.7761; neighbours 2 Sn at 2.11–2.13 Å, 1 K at 2.58 Å, 1 Pr at 3.01 Å
O ×2 at 0.2433 0.1792 0.2427; neighbours 2 Sn at 2.00 Å, 1 Pr at 2.49 Å, 1 K at 3.16 Å
O ×1 at 0.0126 0.5000 0.4846; neighbours 2 Sn at 1.98 Å, 2 K at 2.68–2.97 Å
O ×1 at 0.9068 0.0000 0.5696; neighbours 2 Sn at 2.09 Å, 1 Pr at 2.27 Å
O ×1 at 0.4685 0.5000 0.0029; neighbours 2 Sn at 1.94 Å, 2 K at 2.66–2.98 Å
O ×1 at 0.5546 0.0000 0.9170; neighbours 2 Sn at 2.10 Å, 2 Pr at 2.40–3.28 Å
Volume 250.9 Å³ per formula unit, formation energy -1.612 eV/atom